Relaxed crystal structures (calculated, ±3 kJ/mol per atom)

### Li5Co4Ni2O12
Space group P1 (No. 1), 69 atoms in the conventional cell
Cell: a = 8.363 Å, b = 8.382 Å, c = 9.597 Å, α = 89.79 °, β = 89.75 °, γ = 60.19 °
Li: neighbours 4 to 6 O at 1.82–2.38 Å
Co: neighbours 6 O at 1.87–1.93 Å
Ni: neighbours 6 O at 1.86–2.07 Å
O: neighbours 1 Ni at 1.86–2.07 Å, 2 Co at 1.87–1.93 Å, 1 to 3 Li at 1.82–2.38 Å
Volume 194.6 Å³ per formula unit, formation energy -3540 kJ/mol

---

### Li3Co3NiO8
Space group C2/m (No. 12), 30 atoms in the conventional cell
Cell: a = 9.680 Å, b = 5.579 Å, c = 5.672 Å, β = 124.20 °
Li ×4 at 0.7500 0.7500 0.0000; neighbours 6 O at 2.08–2.11 Å
Li ×2 at 0.5000 0.0000 0.0000; neighbours 6 O at 2.10 Å
Co ×4 at 0.7500 0.7500 0.5000; neighbours 6 O at 1.91 Å
Co ×2 at 0.5000 0.0000 0.5000; neighbours 6 O at 1.88 Å
Ni ×2 at 0.0000 0.0000 0.5000; neighbours 6 O at 1.89 Å
O ×8 at 0.9877 0.2511 0.7110; neighbours 2 Co at 1.88–1.91 Å, 1 Ni at 1.89 Å, 2 Li at 2.10 Å
O ×4 at 0.7353 0.0000 0.7141; neighbours 3 Co at 1.89–1.91 Å, 2 Li at 2.08 Å
O ×4 at 0.7369 0.5000 0.7163; neighbours 1 Ni at 1.90 Å, 2 Co at 1.91 Å, 3 Li at 2.08–2.11 Å
Volume 126.7 Å³ per formula unit, formation energy -2278 kJ/mol

---

### Li3Co2Ni2O8
Space group P-1 (No. 2), 15 atoms in the conventional cell
Cell: a = 5.590 Å, b = 5.606 Å, c = 5.617 Å, α = 119.78 °, β = 118.81 °, γ = 90.24 °
Li ×1 at 0.5000 0.5000 0.5000; neighbours 6 O at 2.07–2.16 Å
Li ×1 at 0.5000 0.0000 0.5000; neighbours 6 O at 2.05–2.15 Å
Li ×1 at 0.0000 0.5000 0.0000; neighbours 6 O at 1.98–2.08 Å
Co ×1 at 0.0000 0.0000 0.0000; neighbours 6 O at 1.89 Å
Co ×1 at 0.0000 0.5000 0.5000; neighbours 6 O at 1.91 Å
Ni ×1 at 0.5000 0.0000 0.0000; neighbours 6 O at 1.88–2.07 Å
Ni ×1 at 0.0000 0.0000 0.5000; neighbours 6 O at 1.89 Å
O ×2 at 0.7664 0.7888 0.0325; neighbours 1 Co at 1.89 Å, 2 Ni at 1.90 Å, 2 Li at 2.08–2.16 Å
O ×2 at 0.2115 0.2314 0.4658; neighbours 2 Co at 1.89–1.91 Å, 1 Ni at 1.89 Å, 2 Li at 2.07 Å
O ×2 at 0.7756 0.2514 0.5099; neighbours 2 Ni at 1.89–2.07 Å, 1 Co at 1.91 Å, 3 Li at 1.98–2.08 Å
O ×2 at 0.2360 0.7605 0.9706; neighbours 1 Ni at 1.88 Å, 2 Co at 1.89–1.91 Å, 2 Li at 2.08–2.15 Å
Volume 126.8 Å³ per formula unit, formation energy -2193 kJ/mol

---

### Li2CoNi3O8
Space group P2_1 (No. 4), 56 atoms in the conventional cell
Cell: a = 7.881 Å, b = 7.976 Å, c = 8.074 Å, β = 90.53 °
Li ×2 at 0.7466 0.0022 0.4988; neighbours 4 O at 1.88–1.95 Å
Li ×2 at 0.0039 0.2467 0.2514; neighbours 4 O at 1.88–1.94 Å
Li ×2 at 0.4949 0.7492 0.2486; neighbours 4 O at 1.88–1.94 Å
Li ×2 at 0.2459 0.0020 0.9996; neighbours 4 O at 1.88–1.93 Å
Co ×2 at 0.1245 0.8746 0.3804; neighbours 6 O at 1.87–1.91 Å
Co ×2 at 0.6252 0.1249 0.1247; neighbours 6 O at 1.88 Å
Ni ×2 at 0.3754 0.1255 0.3756; neighbours 6 O at 1.86–2.03 Å
Ni ×2 at 0.6249 0.3760 0.3691; neighbours 6 O at 1.86–1.89 Å
Ni ×2 at 0.8745 0.6251 0.3742; neighbours 6 O at 1.86–1.88 Å
Ni ×2 at 0.3749 0.3740 0.1197; neighbours 6 O at 1.85–1.89 Å
Ni ×2 at 0.1249 0.6248 0.1253; neighbours 6 O at 1.85–2.02 Å
Ni ×2 at 0.8747 0.8750 0.1300; neighbours 6 O at 1.85–1.89 Å
O ×2 at 0.1405 0.1130 0.3953; neighbours 2 Ni at 1.86 Å, 1 Li at 1.90 Å, 1 Co at 1.91 Å
O ×2 at 0.3646 0.8866 0.3994; neighbours 2 Ni at 1.87–1.92 Å, 1 Co at 1.90 Å, 1 Li at 1.94 Å
O ×2 at 0.6382 0.6083 0.3740; neighbours 3 Ni at 1.86–2.03 Å, 1 Li at 1.88 Å
O ×2 at 0.6104 0.1403 0.3579; neighbours 2 Ni at 1.86–1.89 Å, 1 Co at 1.89 Å, 1 Li at 1.91 Å
O ×2 at 0.8624 0.3904 0.3850; neighbours 2 Ni at 1.88 Å, 1 Co at 1.90 Å, 1 Li at 1.93 Å
O ×2 at 0.3875 0.3651 0.3521; neighbours 3 Ni at 1.88–1.92 Å, 1 Li at 1.95 Å
O ×2 at 0.1100 0.6405 0.3738; neighbours 2 Ni at 1.86–2.01 Å, 1 Co at 1.87 Å, 1 Li at 1.88 Å
O ×2 at 0.8843 0.8596 0.3619; neighbours 2 Ni at 1.88 Å, 1 Co at 1.90 Å, 1 Li at 1.93 Å
O ×2 at 0.3873 0.1425 0.1262; neighbours 2 Ni at 1.85–2.02 Å, 1 Li at 1.88 Å, 1 Co at 1.88 Å
O ×2 at 0.6126 0.3614 0.1367; neighbours 2 Ni at 1.88 Å, 1 Co at 1.89 Å, 1 Li at 1.93 Å
O ×2 at 0.8903 0.6384 0.1428; neighbours 3 Ni at 1.86–1.89 Å, 1 Li at 1.91 Å
O ×2 at 0.3589 0.6106 0.1085; neighbours 2 Ni at 1.85–1.89 Å, 1 Co at 1.89 Å, 1 Li at 1.90 Å
O ×2 at 0.1115 0.8662 0.1473; neighbours 2 Ni at 1.87–1.94 Å, 1 Co at 1.89 Å, 1 Li at 1.93 Å
O ×2 at 0.1377 0.3826 0.1017; neighbours 3 Ni at 1.87–1.94 Å, 1 Li at 1.94 Å
O ×2 at 0.8632 0.1062 0.1235; neighbours 2 Ni at 1.85–2.02 Å, 1 Li at 1.88 Å, 1 Co at 1.88 Å
O ×2 at 0.6364 0.8884 0.1119; neighbours 2 Ni at 1.87 Å, 1 Co at 1.89 Å, 1 Li at 1.93 Å
Volume 126.9 Å³ per formula unit, formation energy -1848 kJ/mol